Crystal structures (calculated, from a machine-learned potential, ±5 kJ/mol per atom)

Na6Zn3GeP4S2O24
Space group P1 (No. 1), 120 atoms in the conventional cell
Cell: a = 8.653 Å, b = 8.667 Å, c = 21.456 Å, α = 92.10 °, β = 90.76 °, γ = 119.28 °
Na: neighbours 6 to 9 O at 2.20–2.99 Å
Zn: neighbours 4 to 6 O at 1.93–2.23 Å
Ge: neighbours 6 O at 1.81–2.03 Å
P: neighbours 4 O at 1.49–1.58 Å
S: neighbours 4 O at 1.43–1.51 Å
O: neighbours 0 to 1 S at 1.43–1.51 Å, 0 to 2 Zn at 1.93–2.23 Å, 0 to 3 Na at 2.20–2.99 Å, 0 to 1 P at 1.49–1.58 Å, 0 to 1 Ge at 1.81–2.03 Å
Volume 467.3 Å³ per formula unit, formation energy -8556 kJ/mol

Pb2HPN2O9
Space group Pmn2_1 (No. 31), 30 atoms in the conventional cell
Cell: a = 5.390 Å, b = 10.286 Å, c = 7.170 Å
P ×2 at 0.0000 0.1544 0.8400; neighbours 1 H at 1.39 Å, 3 O at 1.53 Å
H ×2 at 0.0000 0.2646 0.9523; neighbours 1 P at 1.39 Å
Pb ×2 at 0.0000 0.0263 0.2866; neighbours 8 O at 2.32–3.04 Å
Pb ×2 at 0.0000 0.6552 0.1274; neighbours 10 O at 2.49–2.93 Å
N ×2 at 0.5000 0.5004 0.0020; neighbours 3 O at 1.25 Å
N ×2 at 0.0000 0.7841 0.7440; neighbours 3 O at 1.24–1.26 Å
O ×2 at 0.0000 0.0328 0.9631; neighbours 1 P at 1.53 Å, 3 Pb at 2.32–3.04 Å
O ×2 at 0.5000 0.5955 0.1104; neighbours 1 N at 1.25 Å, 2 Pb at 2.77 Å
O ×4 at 0.2631 0.8429 0.2214; neighbours 1 P at 1.53 Å, 2 Pb at 2.41–2.49 Å
O ×4 at 0.7989 0.7427 0.8100; neighbours 1 N at 1.26 Å, 2 Pb at 2.68–2.88 Å
O ×4 at 0.7012 0.4533 0.9466; neighbours 1 N at 1.25 Å, 2 Pb at 2.77–2.93 Å
O ×2 at 0.0000 0.8678 0.6195; neighbours 1 N at 1.24 Å, 1 Pb at 2.89 Å
Volume 198.8 Å³ per formula unit, formation energy -1448 kJ/mol

Li4Co2MnO7
Space group P-1 (No. 2), 28 atoms in the conventional cell
Cell: a = 2.848 Å, b = 5.766 Å, c = 14.148 Å, α = 83.09 °, β = 84.27 °, γ = 88.18 °
Li ×2 at 0.7073 0.3575 0.5755; neighbours 6 O at 1.99–2.17 Å
Li ×2 at 0.8549 0.9243 0.2804; neighbours 6 O at 1.94–2.27 Å
Li ×2 at 0.5647 0.7958 0.8677; neighbours 6 O at 2.00–2.27 Å
Li ×1 at 0.0000 0.5000 0.0000; neighbours 6 O at 1.99–2.07 Å
Li ×1 at 0.0000 0.0000 0.0000; neighbours 6 O at 2.00–2.07 Å
Mn ×2 at 0.6994 0.8509 0.5738; neighbours 6 O at 1.89–2.14 Å
Co ×2 at 0.8811 0.4335 0.2821; neighbours 6 O at 1.88–1.95 Å
Co ×2 at 0.4380 0.7176 0.1372; neighbours 6 O at 1.78–1.95 Å
O ×2 at 0.1622 0.6093 0.5794; neighbours 2 Mn at 1.89–2.09 Å, 1 Co at 1.94 Å, 3 Li at 1.99–2.17 Å
O ×2 at 0.7571 0.8995 0.4324; neighbours 3 Mn at 1.91–2.14 Å, 3 Li at 2.04–2.13 Å
O ×2 at 0.3885 0.2044 0.2873; neighbours 2 Co at 1.93–1.95 Å, 1 Mn at 1.95 Å, 3 Li at 2.06–2.27 Å
O ×2 at 0.6299 0.3440 0.7233; neighbours 3 Co at 1.91–1.95 Å, 3 Li at 2.07–2.11 Å
O ×2 at 0.0777 0.0664 0.8575; neighbours 2 Co at 1.90 Å, 4 Li at 1.94–2.15 Å
O ×2 at 0.4961 0.7444 0.0103; neighbours 1 Co at 1.78 Å, 5 Li at 1.99–2.07 Å
O ×2 at 0.9461 0.4879 0.1475; neighbours 3 Co at 1.88–1.94 Å, 3 Li at 2.07–2.27 Å
Volume 114.8 Å³ per formula unit, formation energy -2483 kJ/mol

Dy2Zr2O7
Space group P2_1 (No. 4), 44 atoms in the conventional cell
Cell: a = 7.789 Å, b = 5.486 Å, c = 13.590 Å, β = 98.52 °
Dy ×2 at 0.6376 0.8271 0.5610; neighbours 7 O at 2.21–2.64 Å
Dy ×2 at 0.7377 0.2759 0.9262; neighbours 8 O at 2.22–2.88 Å
Dy ×2 at 0.7865 0.7434 0.1331; neighbours 8 O at 2.26–2.60 Å
Dy ×2 at 0.8606 0.2650 0.3950; neighbours 8 O at 2.30–2.83 Å
Zr ×2 at 0.5746 0.7657 0.3199; neighbours 6 O at 2.00–2.15 Å
Zr ×2 at 0.5270 0.2619 0.1188; neighbours 6 O at 1.98–2.27 Å
Zr ×2 at 0.9108 0.2771 0.6727; neighbours 6 O at 1.96–2.21 Å
Zr ×2 at 0.9676 0.7635 0.8743; neighbours 6 O at 1.98–2.38 Å
O ×2 at 0.5779 0.0516 0.4160; neighbours 1 Zr at 2.04 Å, 3 Dy at 2.31–2.55 Å
O ×2 at 0.4969 0.9209 0.1750; neighbours 2 Zr at 2.05–2.15 Å, 2 Dy at 2.26–2.60 Å
O ×2 at 0.6701 0.1370 0.6761; neighbours 2 Zr at 2.03 Å, 1 Dy at 2.30 Å
O ×2 at 0.7224 0.8787 0.8846; neighbours 2 Zr at 2.04 Å, 1 Dy at 2.25 Å
O ×2 at 0.6521 0.5447 0.4353; neighbours 1 Zr at 2.00 Å, 3 Dy at 2.32–2.56 Å
O ×2 at 0.5715 0.5518 0.0218; neighbours 2 Zr at 2.13–2.27 Å, 3 Dy at 2.33–2.88 Å
O ×2 at 0.6384 0.4644 0.2307; neighbours 2 Zr at 1.98–2.15 Å, 2 Dy at 2.43–2.83 Å
O ×2 at 0.8669 0.6119 0.6240; neighbours 1 Zr at 1.96 Å, 2 Dy at 2.21–2.33 Å
O ×2 at 0.9172 0.4147 0.8264; neighbours 2 Zr at 2.04–2.21 Å, 2 Dy at 2.22–2.48 Å
O ×2 at 0.7718 0.1392 0.0853; neighbours 2 Zr at 2.13 Å, 2 Dy at 2.26 Å
O ×2 at 0.8233 0.9005 0.2977; neighbours 2 Zr at 2.14–2.16 Å, 2 Dy at 2.37–2.39 Å
O ×2 at 0.9222 0.0769 0.5476; neighbours 1 Zr at 2.04 Å, 3 Dy at 2.30–2.64 Å
O ×2 at 0.0567 0.0476 0.9766; neighbours 2 Zr at 2.14–2.38 Å, 3 Dy at 2.33–2.78 Å
O ×2 at 0.0250 0.9728 0.7653; neighbours 2 Zr at 1.98–2.20 Å, 2 Dy at 2.38–2.72 Å
Volume 143.6 Å³ per formula unit, formation energy -4042 kJ/mol


K2O with oxides of group 12 (±0.08 eV)

| element | reaction | energy per formula unit of product (eV) | change in volume (%) |
| --- | --- | --- | --- |
| Zn | ZnO + K2O ⟶ K2ZnO2 | -0.59 | -5.5 |
| Cd | CdO + K2O ⟶ K2CdO2 | -0.45 | 5.2 |
| Hg | HgO + K2O ⟶ K2HgO2 | -1.64 | 9.0 |


CaO with oxides of group 6 (±10 kJ/mol)

- Cr: reaction CrO3 + CaO = CaCrO4, reaction energy per formula unit formed -185 kJ/mol
- Mo: reaction MoO3 + CaO = CaMoO4, reaction energy per formula unit formed -170 kJ/mol
- W: reaction WO3 + CaO = CaWO4, reaction energy per formula unit formed -153 kJ/mol


La2O3 with oxides of group 14 (±0.18 eV)

| element | reaction | energy per formula unit of product (eV) | change in volume (%) |
| --- | --- | --- | --- |
| Si | 2 SiO2 + La2O3 → La2Si2O7 | -1.99 | -8.4 |
| Ge | 2 GeO2 + La2O3 → La2Ge2O7 | -1.69 | 14.0 |
| Sn | 2 SnO2 + La2O3 → La2Sn2O7 | -1.44 | -0.3 |